Crystal structures (calculated, machine-learned potential, ±5 kJ/mol per atom)

Li3Ce5Ge4
Space group Cm (No. 8), 24 atoms in the conventional cell
Cell: a = 20.255 Å, b = 4.425 Å, c = 7.002 Å, β = 107.82 °
Li ×2 at 0.9841 0.5000 0.5092
Li ×2 at 0.8517 0.0000 0.9348
Li ×2 at 0.9474 0.5000 0.1175
Ce ×2 at 0.8032 0.5000 0.6291
Ce ×2 at 0.6110 0.5000 0.4745
Ce ×2 at 0.8587 0.0000 0.3579
Ce ×2 at 0.7019 0.5000 0.0522
Ce ×2 at 0.5062 0.5000 0.8670
Ge ×2 at 0.7211 0.0000 0.7560
Ge ×2 at 0.7139 0.0000 0.3759
Ge ×2 at 0.5876 0.0000 0.1427
Ge ×2 at 0.5987 0.0000 0.7833
Volume 298.7 Å³ per formula unit, formation energy -526 kJ/mol

Li8Ce7Ge10
Space group Cmmm (No. 65), 50 atoms in the conventional cell
Cell: a = 6.879 Å, b = 33.391 Å, c = 4.435 Å
Li ×8 at 0.1898 0.4252 0.0000
Li ×8 at 0.3132 0.3565 0.5000
Ce ×4 at 0.0000 0.3393 0.0000
Ce ×4 at 0.0000 0.2210 0.0000
Ce ×4 at 0.0000 0.0576 0.5000
Ce ×2 at 0.0000 0.5000 0.5000
Ge ×8 at 0.1824 0.2846 0.5000
Ge ×4 at 0.0000 0.1268 0.0000
Ge ×4 at 0.0000 0.4060 0.5000
Ge ×4 at 0.3157 0.5000 0.0000
Volume 509.3 Å³ per formula unit, formation energy -1820 kJ/mol

LiCeGe2
Space group Pnma (No. 62), 16 atoms in the conventional cell
Cell: a = 7.816 Å, b = 3.953 Å, c = 10.642 Å
Li ×4 at 0.4909 0.2500 0.6089
Ce ×4 at 0.1382 0.2500 0.3652
Ge ×4 at 0.8420 0.7500 0.3157
Ge ×4 at 0.2765 0.7500 0.5669
Volume 82.2 Å³ per formula unit, formation energy -287 kJ/mol

Mg23Ce6Ge
Space group Fm-3m (No. 225), 120 atoms in the conventional cell
Cell: a = 14.494 Å
Ce ×24 at 0.5000 0.5000 0.7942
Mg ×32 at 0.6700 0.6700 0.8300
Mg ×32 at 0.3781 0.8781 0.1219
Mg ×24 at 0.2500 0.7500 0.5000
Mg ×4 at 0.5000 0.0000 0.0000
Ge ×4 at 0.5000 0.5000 0.0000
Volume 761.2 Å³ per formula unit, formation energy -489 kJ/mol

Mg7Ce4Ge6
Space group C2/m (No. 12), 34 atoms in the conventional cell
Cell: a = 16.643 Å, b = 4.415 Å, c = 12.520 Å, β = 122.20 °
Ce ×4 at 0.2669 0.0000 0.3881
Ce ×4 at 0.3702 0.0000 0.1612
Mg ×4 at 0.5390 0.5000 0.1378
Mg ×4 at 0.5615 0.5000 0.3947
Mg ×4 at 0.1891 0.5000 0.1546
Mg ×2 at 0.5000 0.0000 0.5000
Ge ×4 at 0.6198 0.5000 0.6503
Ge ×4 at 0.1492 0.0000 0.0253
Ge ×4 at 0.6082 0.0000 0.3108
Volume 389.2 Å³ per formula unit, formation energy -1043 kJ/mol

CeMn2Ge2
Space group I4/mmm (No. 139), 10 atoms in the conventional cell
Cell: a = 4.103 Å, c = 10.869 Å
Ce ×2 at 0.0000 0.0000 0.0000
Mn ×4 at 0.0000 0.5000 0.2500
Ge ×4 at 0.5000 0.5000 0.1181
Volume 91.5 Å³ per formula unit, formation energy -294 kJ/mol